Crystal structure (computed, machine-learned potential, ±0.05 eV/atom)

### Lu3NiGa5
Space group P-62m (No. 189), 9 atoms in the conventional cell
Cell: a = 6.743 Å, c = 4.110 Å
Lu ×3 at 0.5912 0.0000 0.0000; neighbours 1 Ni at 2.76 Å, 10 Ga at 2.90–3.16 Å, 6 Lu at 3.54–4.11 Å
Ga ×3 at 0.2366 0.0000 0.5000; neighbours 2 Ni at 2.60 Å, 4 Ga at 2.64–2.76 Å, 6 Lu at 3.15 Å
Ga ×2 at 0.6667 0.3333 0.5000; neighbours 3 Ga at 2.64 Å, 6 Lu at 2.90 Å
Ni ×1 at 0.0000 0.0000 0.0000; neighbours 6 Ga at 2.60 Å, 3 Lu at 2.76 Å
Volume 161.8 Å³ per formula unit, formation energy −0.735 eV/atom